Relaxed crystal structures (computed, from a machine-learned potential, ±0.03 eV/atom)

### NiY6Br10
Space group P-1 (No. 2), 17 atoms in the conventional cell
Cell: a = 7.173 Å, b = 8.947 Å, c = 8.958 Å, α = 108.48 °, β = 97.13 °, γ = 106.04 °
Y ×2 at 0.8775 0.9568 0.2483; neighbours 5 Br at 2.88–2.97 Å
Y ×2 at 0.0250 0.6997 0.9048; neighbours 5 Br at 2.80–2.99 Å
Y ×2 at 0.6364 0.8616 0.8203; neighbours 5 Br at 2.79–2.99 Å
Ni ×1 at 0.0000 0.0000 0.0000
Br ×2 at 0.6319 0.5316 0.7218; neighbours 2 Y at 2.79 Å
Br ×2 at 0.7358 0.9137 0.5343; neighbours 3 Y at 2.88–2.97 Å
Br ×2 at 0.9108 0.6271 0.1797; neighbours 3 Y at 2.89–2.96 Å
Br ×2 at 0.5509 0.1823 0.9116; neighbours 4 Y at 2.95–2.99 Å
Br ×2 at 0.2088 0.7333 0.6412; neighbours 3 Y at 2.90–2.99 Å
Volume 509.7 Å³ per formula unit, formation energy −1.795 eV/atom

### BaCuGdSe3
Space group Cmcm (No. 63), 24 atoms in the conventional cell
Cell: a = 4.162 Å, b = 13.882 Å, c = 10.626 Å
Ba ×4 at 0.0000 0.2470 0.7500; neighbours 8 Se at 3.22–3.65 Å
Gd ×4 at 0.0000 0.5000 0.0000; neighbours 6 Se at 2.83–2.89 Å
Cu ×4 at 0.5000 0.4678 0.7500; neighbours 4 Se at 2.47–2.52 Å
Se ×8 at 0.5000 0.3637 0.5620; neighbours 1 Cu at 2.47 Å, 2 Gd at 2.89 Å, 3 Ba at 3.31–3.65 Å
Se ×4 at 0.0000 0.4300 0.2500; neighbours 2 Cu at 2.52 Å, 2 Gd at 2.83 Å, 2 Ba at 3.22 Å
Volume 153.5 Å³ per formula unit, formation energy −1.864 eV/atom